## Mixtures of solids and their lowest-energy products at 0 K (calculated, machine-learned potential)

3 H2Se + 2 Gd = 3 H2 + Gd2Se3   -1047 ± 60 kJ/mol
Ag2O + CuO: no products of lower energy found
NaF + Cd: no products of lower energy found


Tm2S3 + Tl: no products of lower energy found
Hg2I2 + MnI2: no products of lower energy found
HgI2 + CrI3: no products of lower energy found
CO2 + Sn -> C + SnO2   -151 ± 8 kJ/mol


18 Eu2S3 + 6 Sb2S3 = 5 Eu3S4 + 9 EuS2 + 2 Eu6Sb6S17   -390 ± 90 kJ/mol
LuF3 + Re: no products of lower energy found
PtS2 + Ir2S3 = 2 IrS2 + PtS   -20 ± 18 kJ/mol
3 IrSe2 + 4 In = 3 Ir + 2 In2Se3   -300 ± 50 kJ/mol
HfO2 + PbO2: no products of lower energy found
2 SbI3 + 5 Pt = 2 PtI3 + Pt3Sb2   -21 ± 20 kJ/mol
4 Ta3N5 + 20 Al = 17 AlN + 3 Ta2Al + 3 Ta2N   -3202 ± 300 kJ/mol
3 PbTe + 2 Er = 3 Pb + Er2Te3   -594 ± 30 kJ/mol